Lowest-energy products of mixtures of solids, 0 K (calculated, from a machine-learned potential)

HgTe + Ba = Hg + BaTe   -366 ± 11 kJ/mol
3 GeF2 + 6 HF = Ge3F8 + 2 H3F2   -38 ± 70 kJ/mol
SiI4 + SbI3: no products of lower energy found
FeBr2 + LaBr3: no products of lower energy found
6 HgF2 + 2 Rh = 3 Hg2F2 + 2 RhF3   -56 ± 40 kJ/mol
2 RuCl3 + 3 Ca = 2 Ru + 3 CaCl2   -1889 ± 20 kJ/mol


Tm2S3 + Ho2S3: no products of lower energy found
Ga2Se3 + Fe: no products of lower energy found
PtO2 + TiO2: no products of lower energy found